Lowest-energy products of mixtures of solids, 0 K (computed)

PdSe + BeSe: no products of lower energy found
SnS + Sb2S3: no products of lower energy found
WBr4 + Os: no products of lower energy found
Au2O3 + GeO2: no products of lower energy found
3 RuF4 + 4 Ho = 3 Ru + 4 HoF3   -45.92 ± 0.4 eV
3 Pr2O3 + 2 HgO = 2 Hg + Pr6O11   -0.89 ± 0.4 eV
FeF2 + PuF4 = FeF3 + PuF3   -0.38 ± 0.06 eV
3 TcO2 + 4 Er = 3 Tc + 2 Er2O3   -25.43 ± 0.3 eV